Lowest-energy products of mixtures of solids, 0 K (calculated)

3 TlF + 6 Pd -> TlF3 + 2 Pd3Tl
Formation energies (kJ/mol): TlF -325.90; Pd 0.00; TlF3 -734.25; Pd3Tl -126.99.
ΔE = 1×(-734.25) + 2×(-126.99) − 3×(-325.90) − 6×(0.00) ≈ -11 ± 20 kJ/mol

OsSe2 + GeSe2: no products of lower energy found

---

Coordination of Tl by F alone, 307 crystal sites

| neighbours | share |
| --- | --- |
| 6 | 54% |
| 4 | 11% |
| 5 | 8% |
| 3 | 7% |
| 8 | 6% |
| 7 | 6% |
| 12 | 4% |
| 9 | 2% |
| other | 2% |

---

Bond lengths by coordination number

bond: Tl(I)–F, Tl(I)–F, Tl(I)–F, Tl(I)–F, Tl(I)–F, Tl(I)–F
neighbours: 3, 4, 5, 6, 8, 12
average length, median (Å): 2.82, 2.81, 2.82, 2.64, 2.96, 2.90
average length, middle 80% (Å): 2.75–2.90, 2.53–2.97, 2.55–2.83, 2.57–2.92, 2.90–2.98, 2.87–2.97
crystals: 7, 4, 5, 26, 7, 4
example: TlCaF3, Tl3ScF6, TlCdF3, Cs2TlGaF6, TlAlF4, NaTl2GaF6

---

Lowest-energy products of mixtures of solids, 0 K

TlF + Ag: no products of lower energy found
4 Bi2Te3 + 15 Cr2Te3 -> Bi8Te9 + 6 Cr5Te8   -9 ± 120 kJ/mol
3 Tl2O + 2 Tm -> 6 Tl + Tm2O3   -1413 ± 20 kJ/mol
Pr2Te3 + Sn: no products of lower energy found